Relaxed crystal structures (calculated, machine-learned potential, ±0.03 eV/atom)

V2O3F3
Space group P1 (No. 1), 16 atoms in the conventional cell
Cell: a = 5.136 Å, b = 5.141 Å, c = 9.119 Å, α = 73.70 °, β = 89.17 °, γ = 60.39 °
V ×1; neighbours 3 O at 1.63–2.22 Å, 3 F at 1.90–1.97 Å
V ×1; neighbours 3 O at 1.61–2.00 Å, 3 F at 1.96–2.01 Å
V ×1; neighbours 3 O at 1.63–2.18 Å, 3 F at 1.90–1.98 Å
V ×1; neighbours 3 O at 1.61–2.00 Å, 3 F at 1.93–2.03 Å
O ×1; neighbours 2 V at 1.61–2.22 Å
O ×1; neighbours 2 V at 1.65–1.96 Å
O ×1; neighbours 2 V at 1.61–2.18 Å
O ×1; neighbours 2 V at 1.63–2.00 Å
O ×1; neighbours 2 V at 1.63–2.00 Å
O ×1; neighbours 2 V at 1.66–1.95 Å
F ×1; neighbours 2 V at 1.98–2.01 Å
F ×1; neighbours 2 V at 1.92 Å
F ×1; neighbours 2 V at 1.91–1.95 Å
F ×1; neighbours 2 V at 1.97–2.03 Å
F ×1; neighbours 2 V at 1.90–1.96 Å
F ×1; neighbours 2 V at 1.90–1.96 Å
Volume 99.3 Å³ per formula unit, formation energy -2.657 eV/atom

V4O7F5
Space group P1 (No. 1), 16 atoms in the conventional cell
Cell: a = 5.150 Å, b = 5.314 Å, c = 7.255 Å, α = 88.42 °, β = 89.22 °, γ = 89.76 °
V ×1; neighbours 3 O at 1.62–2.18 Å, 3 F at 1.92–2.02 Å
V ×1; neighbours 3 O at 1.60–2.17 Å, 3 F at 1.92–1.96 Å
V ×1; neighbours 4 O at 1.62–2.19 Å, 2 F at 1.92–1.94 Å
V ×1; neighbours 4 O at 1.62–2.20 Å, 2 F at 1.91 Å
O ×1; neighbours 2 V at 1.64–2.13 Å
O ×1; neighbours 2 V at 1.62–2.19 Å
O ×1; neighbours 2 V at 1.60–2.20 Å
O ×1; neighbours 2 V at 1.65–2.00 Å
O ×1; neighbours 2 V at 1.62–2.17 Å
O ×1; neighbours 2 V at 1.62–2.18 Å
O ×1; neighbours 2 V at 1.63–2.14 Å
F ×1; neighbours 2 V at 1.92–1.96 Å
F ×1; neighbours 2 V at 1.92 Å
F ×1; neighbours 2 V at 1.92–2.02 Å
F ×1; neighbours 2 V at 1.92 Å
F ×1; neighbours 2 V at 1.91–1.94 Å
Volume 198.4 Å³ per formula unit, formation energy -2.558 eV/atom

* * *

Relaxed crystal structure (±0.7 kcal/mol per atom)

V2O3F3
Space group P1 (No. 1), 24 atoms in the conventional cell
Cell: a = 5.089 Å, b = 5.110 Å, c = 13.012 Å, α = 90.11 °, β = 90.32 °, γ = 119.34 °
V ×1; neighbours 3 O at 1.61–2.20 Å, 3 F at 1.87–2.02 Å
V ×1; neighbours 3 O at 1.65–2.03 Å, 3 F at 1.92–1.95 Å
V ×1; neighbours 3 O at 1.61–1.95 Å, 3 F at 1.92–2.10 Å
V ×1; neighbours 3 O at 1.62–2.20 Å, 3 F at 1.89–2.06 Å
V ×1; neighbours 3 O at 1.62–2.19 Å, 3 F at 1.92 Å
V ×1; neighbours 3 O at 1.62–2.00 Å, 3 F at 1.92–2.01 Å
O ×1; neighbours 2 V at 1.65–1.95 Å
O ×1; neighbours 2 V at 1.67–1.94 Å
O ×1; neighbours 2 V at 1.67–1.91 Å
O ×1; neighbours 2 V at 1.62–2.20 Å
O ×1; neighbours 2 V at 1.62–2.00 Å
O ×1; neighbours 2 V at 1.61–2.20 Å
O ×1; neighbours 2 V at 1.61–2.19 Å
O ×1; neighbours 2 V at 1.65–1.96 Å
O ×1; neighbours 2 V at 1.62–2.03 Å
F ×1; neighbours 2 V at 1.89–2.04 Å
F ×1; neighbours 2 V at 1.92–1.94 Å
F ×1; neighbours 2 V at 1.87–2.06 Å
F ×1; neighbours 2 V at 1.92–1.94 Å
F ×1; neighbours 2 V at 1.92–2.01 Å
F ×1; neighbours 2 V at 1.92–2.10 Å
F ×1; neighbours 2 V at 1.93 Å
F ×1; neighbours 2 V at 1.92–1.95 Å
F ×1; neighbours 2 V at 1.89–2.02 Å
Volume 98.3 Å³ per formula unit, formation energy -491 kcal/mol